# Mixtures of solids and their lowest-energy products at 0 K (computed)

2 PtI2 + 2 HI = H2 + 2 PtI3   -9 ± 12 kcal/mol
CoI2 + 4 Pd = CoPd3 + PdI2   -1 ± 3 kcal/mol

---

# Median bond lengths in relaxed crystals

| bond | neighbours | average length, median (Å) | average length, middle 80% (Å) | crystals | example |
| --- | --- | --- | --- | --- | --- |
| Pt(IV)–I | 6 | 2.67 | 2.66–2.70 | 4 | K2PtI6 |

---

# Bi13Pt3I7 polymorphs (±4 kcal/mol)

a) P-1, 761.8 Å³ per formula unit, energy above the lowest 0.0 kcal/mol; a = 9.146 Å, b = 15.843 Å, c = 22.169 Å, α = 103.9 °, β = 101.9 °, γ = 90.2 °
   Bi: 0 to 2 Pt at 2.84–2.91 Å, 2 to 6 I at 2.91–3.84 Å
   Pt: 8 Bi at 2.84–2.91 Å
   I: 1 to 8 Bi at 2.91–3.84 Å
b) P-1, 760.9 Å³ per formula unit, energy above the lowest 3.5 kcal/mol; a = 9.125 Å, b = 9.142 Å, c = 21.174 Å, α = 88.9 °, β = 83.8 °, γ = 60.2 °
   Bi: 0 to 2 Pt at 2.84–2.91 Å, 0 to 5 Bi at 3.15–3.46 Å, 0 to 6 I at 2.99–3.83 Å
   Pt: 8 Bi at 2.84–2.91 Å
   I: 1 to 8 Bi at 2.99–3.83 Å

---

# Relaxed crystal structure (±0.03 eV per atom)

Rb2PtC4N4I2
Space group P2_1/c (No. 14), 26 atoms in the conventional cell
Cell: a = 7.373 Å, b = 9.139 Å, c = 9.041 Å, β = 107.05 °
Rb ×4 at 0.0182 0.7786 0.8813
Pt ×2 at 0.5000 0.0000 0.5000
C ×4 at 0.7015 0.0319 0.3948
C ×4 at 0.3069 0.9590 0.2968
I ×4 at 0.4118 0.2856 0.4712
N ×4 at 0.8235 0.0525 0.3399
N ×4 at 0.1887 0.9333 0.1827
Volume 291.2 Å³ per formula unit, formation energy -2.90 eV per formula unit

---

# Pt–I compounds (±3 kJ/mol per atom of the compound)

compound: PtI2, Pt3I8, PtI3, PtI4
I per Pt: 2.00, 2.67, 3.00, 4.00
formation energy per Pt (kJ/mol): -34, -47, -52, -61
formation energy per I (kJ/mol): -17, -17, -17, -15

2 Pt3I8 + I2 → 6 PtI3: -34 ± 50 kJ/mol, or -17 per I
2 PtI3 + I2 → 2 PtI4: -18 ± 19 kJ/mol, or -9 per I

---

# Relaxed crystal structure (±0.05 eV/atom)

PtH24C12P2N6I2
Space group P2_1/c (No. 14), 94 atoms in the conventional cell
Cell: a = 7.365 Å, b = 11.997 Å, c = 12.118 Å, β = 121.54 °
P ×4 at 0.5715 0.6730 0.9487
H ×4 at 0.3824 0.6552 0.7148
H ×4 at 0.6533 0.6149 0.7871
H ×4 at 0.4305 0.8177 0.0235
H ×4 at 0.2437 0.7811 0.8606
H ×4 at 0.9547 0.6766 0.0508
H ×4 at 0.8735 0.7526 0.1432
H ×4 at 0.4862 0.9490 0.7238
H ×4 at 0.2895 0.8471 0.6902
H ×4 at 0.7371 0.0012 0.9446
H ×4 at 0.7223 0.9376 0.0718
H ×4 at 0.9261 0.7556 0.8641
H ×4 at 0.8508 0.8978 0.8245
Pt ×2 at 0.5000 0.5000 0.0000
C ×4 at 0.5465 0.6771 0.7888
C ×4 at 0.4114 0.7988 0.9299
C ×4 at 0.8388 0.7364 0.0453
C ×4 at 0.4537 0.8721 0.7585
C ×4 at 0.7020 0.9236 0.9771
C ×4 at 0.8173 0.8204 0.8578
I ×4 at 0.9052 0.4579 0.1478
N ×4 at 0.5983 0.7873 0.7608
N ×4 at 0.4794 0.8941 0.8846
N ×4 at 0.8544 0.8400 0.9871
Volume 456.3 Å³ per formula unit, formation energy -0.077 eV/atom

---

# Mixtures of solids and their lowest-energy products at 0 K

11 PtI4 + 11 Hf -> 9 HfI4 + 2 HfPt4 + Pt3I8   -1145 ± 18 kcal/mol
ZrSe2 + Cd -> CdSe + ZrSe   -3 ± 4 kcal/mol

---

PtI4 + 4 K = Pt + 4 KI
Formation energies (eV): PtI4 -0.6332; K 0.0000; Pt 0.0000; KI -3.4070.
ΔE = 1×(0.0000) + 4×(-3.4070) − 1×(-0.6332) − 4×(0.0000) ≈ -12.99 ± 0.18 eV

InF3 + Ti = In + TiF3
Formation energies (eV): InF3 -10.994; Ti 0.000; In 0.000; TiF3 -14.366.
ΔE = 1×(0.000) + 1×(-14.366) − 1×(-10.994) − 1×(0.000) ≈ -3.37 ± 0.1 eV

Ag2Te + IrTe2: no products of lower energy found

OsS2 + Cr2S3: no products of lower energy found

AgF + K = Ag + KF
Formation energies (eV): AgF -2.12; K 0.00; Ag 0.00; KF -5.89.
ΔE = 1×(0.00) + 1×(-5.89) − 1×(-2.12) − 1×(0.00) = -3.77 ± 0.06 eV

PrN + SmN: no products of lower energy found

ThBr4 + ZnBr2: no products of lower energy found

RuS2 + 4 Rb = Ru + 2 Rb2S
Formation energies (eV): RuS2 -2.100; Rb 0.000; Ru 0.000; Rb2S -3.636.
ΔE = 1×(0.000) + 2×(-3.636) − 1×(-2.100) − 4×(0.000) ≈ -5.17 ± 0.2 eV